# Crystal structures (computed, from a machine-learned potential, ±3 kJ/mol per atom)

### Ce2Te5
Space group Cmcm (No. 63), 28 atoms in the conventional cell
Cell: a = 4.402 Å, b = 44.075 Å, c = 4.402 Å
Ce ×4 at 0.5000 0.5977 0.2500
Ce ×4 at 0.5000 0.8075 0.2500
Te ×4 at 0.0000 0.9593 0.2500
Te ×4 at 0.0000 0.5408 0.2500
Te ×4 at 0.0000 0.7500 0.2500
Te ×4 at 0.5000 0.6730 0.2500
Te ×4 at 0.5000 0.8809 0.2500
Volume 213.5 Å³ per formula unit, formation energy -911 kJ/mol

---

### CeTe2
Space group P4/nmm (No. 129), 6 atoms in the conventional cell, origin choice 2
Cell: a = 4.474 Å, c = 9.078 Å
Ce ×2 at 0.2500 0.2500 0.7268
Te ×2 at 0.7500 0.2500 0.0000
Te ×2 at 0.7500 0.7500 0.6322
Volume 90.8 Å³ per formula unit, formation energy -449 kJ/mol
Same arrangement of atoms: YTe2, HoTe2, PrTe2, HfSb2

---

### Ce2Te3
Space group Pnma (No. 62), 20 atoms in the conventional cell
Cell: a = 12.284 Å, b = 4.430 Å, c = 11.932 Å
Ce ×4 at 0.9849 0.7500 0.1873
Ce ×4 at 0.3043 0.7500 0.9998
Te ×4 at 0.0438 0.7500 0.6235
Te ×4 at 0.8798 0.7500 0.9432
Te ×4 at 0.2261 0.7500 0.2987
Volume 162.3 Å³ per formula unit, formation energy -852 kJ/mol

---

### Ce3Te4
Space group I-43d (No. 220), 28 atoms in the conventional cell
Cell: a = 9.467 Å
Ce ×12 at 0.2500 0.8750 0.0000
Te ×16 at 0.4238 0.5762 0.0762
Volume 212.1 Å³ per formula unit, formation energy -1184 kJ/mol
Same arrangement of atoms: Pr3Te4, Gd3Sb4, Np3Te4

* * *

# Crystal structures (±0.03 eV per atom)

### CeTe
Space group Pm-3m (No. 221), 2 atoms in the conventional cell
Cell: a = 3.846 Å
Ce ×1 at 0.5000 0.5000 0.5000; neighbours 8 Te at 3.33 Å, 6 Ce at 3.85 Å
Te ×1 at 0.0000 0.0000 0.0000; neighbours 8 Ce at 3.33 Å
Volume 56.9 Å³ per formula unit, formation energy −3.23 eV per formula unit
Same arrangement of atoms: PuAs, EuCu, EuHg, SmAl

---

### CeTlTe2
Space group P-1 (No. 2), 8 atoms in the conventional cell
Cell: a = 6.431 Å, b = 6.435 Å, c = 6.469 Å, α = 103.24 °, β = 103.48 °, γ = 101.01 °
Ce ×2 at 0.3175 0.8165 0.6398; neighbours 7 Te at 3.23–3.46 Å, 2 Tl at 3.47–3.50 Å, 3 Ce at 4.02–4.83 Å
Tl ×2 at 0.2353 0.2690 0.0013; neighbours 5 Te at 3.03–3.54 Å, 2 Ce at 3.47–3.50 Å
Te ×2 at 0.2161 0.2842 0.5013; neighbours 4 Ce at 3.23–3.46 Å, 2 Tl at 3.23 Å
Te ×2 at 0.7450 0.2422 0.8904; neighbours 3 Tl at 3.03–3.54 Å, 3 Ce at 3.25–3.28 Å
Volume 122.4 Å³ per formula unit, formation energy −4.54 eV per formula unit